# Crystal structure (calculated, from a machine-learned potential, ±0.03 eV/atom)

### KCr2FeO8
Space group C2/m (No. 12), 24 atoms in the conventional cell
Cell: a = 8.557 Å, b = 5.500 Å, c = 7.565 Å, β = 95.34 °
K ×2; neighbours 10 O at 2.73–3.22 Å
Cr ×4; neighbours 4 O at 1.61–1.68 Å
Fe ×2; neighbours 6 O at 1.98 Å
O ×4; neighbours 1 Cr at 1.61 Å, 3 K at 2.86–3.22 Å
O ×4; neighbours 1 Cr at 1.64 Å, 1 Fe at 1.99 Å
O ×8; neighbours 1 Cr at 1.68 Å, 1 Fe at 1.98 Å, 1 K at 2.73 Å
Volume 177.2 Å³ per formula unit, formation energy -1.779 eV/atom